Crystal structures (calculated, ±1.2 kcal/mol per atom)

### CeAuGe
Space group F-43m (No. 216), 12 atoms in the conventional cell
Cell: a = 6.653 Å
Ce ×4 at 0.7500 0.7500 0.2500; neighbours 4 Au at 2.88 Å, 6 Ge at 3.33 Å, 12 Ce at 4.70 Å
Ge ×4 at 0.2500 0.7500 0.2500; neighbours 4 Au at 2.88 Å, 6 Ce at 3.33 Å
Au ×4 at 0.0000 0.0000 0.5000; neighbours 4 Ge at 2.88 Å, 4 Ce at 2.88 Å
Volume 73.6 Å³ per formula unit, formation energy -48 kcal/mol
Same arrangement of atoms: ZrIrAs, ErPtBi, GdAuPb, URhSb

---

### Mg2Ce3Au3In
Space group Amm2 (No. 38), 18 atoms in the conventional cell
Cell: a = 4.172 Å, b = 13.316 Å, c = 7.776 Å
Ce ×2 at 0.5000 0.0000 0.5817; neighbours 5 Au at 3.13–3.15 Å, 2 In at 3.35 Å, 4 Mg at 3.51 Å, 6 Ce at 3.99–4.17 Å
Ce ×4 at 0.5000 0.7944 0.2081; neighbours 5 Au at 3.11–3.23 Å, 4 Mg at 3.39–3.48 Å, 2 In at 3.45 Å, 6 Ce at 3.99–4.17 Å
Mg ×4 at 0.0000 0.6207 0.3807; neighbours 4 Au at 2.76–2.99 Å, 1 Mg at 3.21 Å, 1 In at 3.25 Å, 6 Ce at 3.39–3.51 Å
In ×2 at 0.0000 0.0000 0.2440; neighbours 4 Au at 2.89–3.03 Å, 2 Mg at 3.25 Å, 6 Ce at 3.35–3.45 Å
Au ×4 at 0.0000 0.1689 0.5047; neighbours 2 Mg at 2.96–2.99 Å, 1 In at 3.03 Å, 6 Ce at 3.11–3.15 Å
Au ×2 at 0.5000 0.0000 0.9872; neighbours 4 Mg at 2.76 Å, 2 In at 2.89 Å, 3 Ce at 3.15–3.23 Å
Volume 216.0 Å³ per formula unit, formation energy -144 kcal/mol